# Relaxed crystal structures (computed, machine-learned potential, ±0.05 eV per atom)

BaMgFeF7
Space group P2_1/c (No. 14), 40 atoms in the conventional cell
Cell: a = 5.511 Å, b = 9.793 Å, c = 9.502 Å, β = 93.00 °
Ba ×4 at 0.7375 0.3203 0.0010; neighbours 12 F at 2.58–3.12 Å
Mg ×4 at 0.3021 0.3941 0.6899; neighbours 6 F at 1.88–2.06 Å
Fe ×4 at 0.8052 0.6095 0.6874; neighbours 6 F at 1.87–1.99 Å
F ×4 at 0.8838 0.4468 0.3742; neighbours 1 Fe at 1.92 Å, 1 Mg at 1.95 Å, 1 Ba at 3.01 Å
F ×4 at 0.6262 0.0489 0.1295; neighbours 1 Fe at 1.90 Å, 1 Mg at 1.98 Å, 1 Ba at 3.00 Å
F ×4 at 0.5284 0.7146 0.7488; neighbours 1 Fe at 1.95 Å, 1 Mg at 2.06 Å, 2 Ba at 2.88–2.91 Å
F ×4 at 0.1127 0.4576 0.1321; neighbours 1 Fe at 1.87 Å, 2 Ba at 2.67–2.71 Å
F ×4 at 0.7459 0.8101 0.0007; neighbours 1 Fe at 1.95 Å, 1 Mg at 1.99 Å, 2 Ba at 2.95–3.12 Å
F ×4 at 0.9761 0.7804 0.7479; neighbours 1 Fe at 1.99 Å, 1 Mg at 2.01 Å, 2 Ba at 2.94–2.96 Å
F ×4 at 0.6130 0.9594 0.6276; neighbours 1 Mg at 1.88 Å, 2 Ba at 2.58–2.61 Å
Volume 128.0 Å³ per formula unit, formation energy -34.92 eV per formula unit

SmTl3
Space group Pm-3m (No. 221), 4 atoms in the conventional cell
Cell: a = 4.678 Å
Sm ×1 at 0.5000 0.5000 0.5000; neighbours 12 Tl at 3.31 Å, 6 Sm at 4.68 Å
Tl ×3 at 0.5000 0.0000 0.0000; neighbours 4 Sm at 3.31 Å, 8 Tl at 3.31 Å
Volume 102.4 Å³ per formula unit, formation energy -1.84 eV per formula unit
Same arrangement of atoms: LaPr3, ZrCd3, HoAl3, LaNd3